Average voltages against K, lowest structures at 0 K (computed, from a machine-learned potential, ±0.13 V)

composition without K  step                      K per unit of it  voltage against K metal (V)
Mn2P2O7F2              Mn2P2O7F2 to K2Mn2P2O7F2  0 to 2            4.59